# Crystal structures (calculated, ±0.05 eV per atom)

LiCoSiO4
Space group Imma (No. 74), 28 atoms in the conventional cell
Cell: a = 5.344 Å, b = 5.596 Å, c = 7.706 Å
Li ×4 at 0.7500 0.7500 0.2500; neighbours 6 O at 1.97 Å
Co ×4 at 0.0000 0.5000 0.5000; neighbours 6 O at 1.90–1.92 Å
Si ×4 at 0.0000 0.2500 0.1390; neighbours 4 O at 1.61–1.69 Å
O ×8 at 0.7471 0.2500 0.0072; neighbours 1 Si at 1.69 Å, 2 Co at 1.92 Å, 1 Li at 1.98 Å
O ×8 at 0.5000 0.5084 0.7533; neighbours 1 Si at 1.61 Å, 1 Co at 1.90 Å, 2 Li at 1.97 Å
Volume 57.6 Å³ per formula unit, formation energy -15.92 eV per formula unit

MgBi4W2O12
Space group P1 (No. 1), 19 atoms in the conventional cell
Cell: a = 4.004 Å, b = 8.109 Å, c = 8.948 Å, α = 98.16 °, β = 97.96 °, γ = 91.06 °
Mg ×1 at 0.9018 0.6604 0.6488; neighbours 6 O at 1.96–2.19 Å
Bi ×1 at 0.4646 0.4883 0.3096; neighbours 2 O at 2.32–2.50 Å
Bi ×1 at 0.4342 0.3869 0.6624; neighbours 7 O at 2.13–2.72 Å
Bi ×1 at 0.4488 0.9474 0.6936; neighbours 6 O at 2.20–2.63 Å
Bi ×1 at 0.8445 0.0296 0.3689; neighbours 4 O at 2.11–2.50 Å
W ×1 at 0.8862 0.7085 0.0089; neighbours 6 O at 1.75–2.25 Å
W ×1 at 0.9878 0.3013 0.9607; neighbours 6 O at 1.74–2.22 Å
O ×1 at 0.8367 0.8755 0.5470; neighbours 1 Mg at 2.08 Å, 3 Bi at 2.16–2.63 Å
O ×1 at 0.8112 0.4244 0.5227; neighbours 1 Mg at 2.08 Å, 3 Bi at 2.13–2.67 Å
O ×1 at 0.8851 0.5107 0.8326; neighbours 2 W at 2.08–2.19 Å, 1 Mg at 2.19 Å, 1 Bi at 2.31 Å
O ×1 at 0.3901 0.6655 0.6460; neighbours 2 Mg at 1.96–2.05 Å, 2 Bi at 2.27–2.29 Å
O ×1 at 0.9653 0.1643 0.0919; neighbours 1 W at 1.74 Å
O ×1 at 0.8471 0.1833 0.7674; neighbours 1 W at 1.86 Å, 2 Bi at 2.42–2.54 Å
O ×1 at 0.9806 0.5045 0.1038; neighbours 2 W at 1.94–1.98 Å, 1 Bi at 2.50 Å
O ×1 at 0.0219 0.8353 0.1933; neighbours 1 W at 1.82 Å, 1 Bi at 2.26 Å
O ×1 at 0.3282 0.0966 0.4912; neighbours 4 Bi at 2.11–2.61 Å
O ×1 at 0.9191 0.8350 0.8579; neighbours 1 W at 1.83 Å, 1 Mg at 2.17 Å, 1 Bi at 2.49 Å
O ×1 at 0.4476 0.7008 0.0077; neighbours 2 W at 1.75–2.25 Å
O ×1 at 0.4325 0.3145 0.9496; neighbours 2 W at 1.80–2.22 Å, 1 Bi at 2.72 Å
Volume 284.6 Å³ per formula unit, formation energy -32.21 eV per formula unit

LiFeF4
Space group P2_1/c (No. 14), 24 atoms in the conventional cell
Cell: a = 5.037 Å, b = 8.085 Å, c = 8.205 Å, β = 111.04 °
Li ×4 at 0.9020 0.3257 0.0734; neighbours 4 F at 1.82–2.05 Å
Fe ×4 at 0.4421 0.0289 0.1770; neighbours 5 F at 1.82–2.03 Å
F ×4 at 0.6477 0.1195 0.0236; neighbours 2 Fe at 1.95–2.03 Å, 1 Li at 2.05 Å
F ×4 at 0.2491 0.2230 0.1558; neighbours 1 Fe at 1.82 Å, 1 Li at 1.83 Å
F ×4 at 0.2403 0.5525 0.1287; neighbours 1 Fe at 1.82 Å, 1 Li at 1.84 Å
F ×4 at 0.7946 0.4033 0.2488; neighbours 1 Li at 1.82 Å, 1 Fe at 1.83 Å
Volume 78.0 Å³ per formula unit, formation energy -16.21 eV per formula unit

Fe7H4P6O24
Space group P-1 (No. 2), 41 atoms in the conventional cell
Cell: a = 6.539 Å, b = 7.974 Å, c = 9.408 Å, α = 103.40 °, β = 109.55 °, γ = 101.32 °
Fe ×2 at 0.0573 0.7087 0.5151; neighbours 6 O at 2.06–2.16 Å
Fe ×2 at 0.2656 0.8081 0.2758; neighbours 5 O at 2.00–2.17 Å
Fe ×2 at 0.6109 0.5443 0.8834; neighbours 6 O at 1.98–2.26 Å
Fe ×1 at 0.0000 0.0000 0.0000; neighbours 6 O at 2.11–2.21 Å
P ×2 at 0.5933 0.7771 0.6308; neighbours 4 O at 1.49–1.60 Å
P ×2 at 0.9142 0.4180 0.1688; neighbours 4 O at 1.53 Å
P ×2 at 0.7719 0.8560 0.2219; neighbours 4 O at 1.52–1.58 Å
H ×2 at 0.6609 0.7369 0.4190; neighbours 1 O at 0.99 Å
H ×2 at 0.1889 0.8803 0.8095; neighbours 1 O at 1.02 Å
O ×2 at 0.7442 0.7426 0.5303; neighbours 1 H at 0.99 Å, 1 P at 1.60 Å, 1 Fe at 2.16 Å
O ×2 at 0.5462 0.6251 0.6932; neighbours 1 P at 1.49 Å, 1 Fe at 1.98 Å
O ×2 at 0.3813 0.7954 0.5092; neighbours 1 P at 1.53 Å, 2 Fe at 2.10 Å
O ×2 at 0.8772 0.4574 0.8354; neighbours 1 P at 1.54 Å, 2 Fe at 2.00–2.14 Å
O ×2 at 0.8963 0.2196 0.0947; neighbours 1 P at 1.54 Å, 1 Fe at 2.11 Å
O ×2 at 0.0169 0.1671 0.6616; neighbours 1 P at 1.52 Å, 2 Fe at 2.10–2.15 Å
O ×2 at 0.2323 0.1859 0.9456; neighbours 1 P at 1.52 Å, 2 Fe at 2.17 Å
O ×2 at 0.5613 0.7553 0.2401; neighbours 1 P at 1.54 Å, 2 Fe at 2.17–2.26 Å
O ×2 at 0.7829 0.0624 0.2710; neighbours 1 H at 1.02 Å, 1 P at 1.58 Å, 1 Fe at 2.15 Å
O ×2 at 0.2709 0.0432 0.2330; neighbours 1 P at 1.54 Å, 2 Fe at 2.00–2.21 Å
O ×2 at 0.3026 0.5401 0.9198; neighbours 1 P at 1.53 Å, 2 Fe at 2.06–2.15 Å
O ×2 at 0.0564 0.5464 0.6563; neighbours 1 P at 1.54 Å, 2 Fe at 2.06–2.09 Å
Volume 429.2 Å³ per formula unit, formation energy -84.12 eV per formula unit

Ba2Ni9B6
Space group R-3c (No. 167), 102 atoms in the conventional cell
Cell: a = 9.959 Å, c = 14.481 Å
Ba ×12 at 0.3333 0.6667 0.2870; neighbours 15 Ni at 2.95–4.14 Å, 9 B at 3.24–3.60 Å, 2 Ba at 3.49–3.76 Å
Ni ×36 at 0.6871 0.8296 0.2494; neighbours 4 B at 2.06–2.20 Å, 5 Ni at 2.46–2.94 Å, 3 Ba at 3.10–3.30 Å
Ni ×18 at 0.2050 0.3333 0.0833; neighbours 4 B at 2.07–2.10 Å, 4 Ni at 2.47–2.51 Å, 4 Ba at 2.95–4.14 Å
B ×36 at 0.9965 0.6513 0.1899; neighbours 1 B at 1.74 Å, 6 Ni at 2.06–2.20 Å, 3 Ba at 3.24–3.60 Å
Volume 207.3 Å³ per formula unit, formation energy -4.83 eV per formula unit

Na18Ca8Ta4Si9S9O72
Space group P1 (No. 1), 120 atoms in the conventional cell
Cell: a = 9.028 Å, b = 9.051 Å, c = 22.470 Å, α = 87.53 °, β = 88.18 °, γ = 60.41 °
Na: neighbours 4 to 8 O at 2.16–3.04 Å
Ca: neighbours 6 to 7 O at 2.18–3.10 Å
Ta: neighbours 6 O at 1.80–2.27 Å
Si: neighbours 4 O at 1.57–1.75 Å
S: neighbours 4 O at 1.43–1.53 Å
O: neighbours 0 to 1 Si at 1.57–1.75 Å, 0 to 2 Ca at 2.18–3.10 Å, 0 to 4 Na at 2.16–3.04 Å, 0 to 1 S at 1.43–1.53 Å, 0 to 1 Ta at 1.80–2.27 Å
Volume 1594.9 Å³ per formula unit, formation energy -303.00 eV per formula unit

Sr4CaMn2Ga2O11
Space group C2 (No. 5), 40 atoms in the conventional cell
Cell: a = 8.039 Å, b = 8.937 Å, c = 8.117 Å, β = 115.77 °
Sr ×4 at 0.8269 0.9976 0.7403; neighbours 9 O at 2.51–3.23 Å
Sr ×4 at 0.8247 0.5070 0.6939; neighbours 9 O at 2.41–3.25 Å
Ca ×2 at 0.5000 0.8173 0.0000; neighbours 6 O at 2.22–2.37 Å
Mn ×2 at 0.0000 0.7577 0.5000; neighbours 6 O at 1.90–2.20 Å
Mn ×2 at 0.5000 0.7325 0.5000; neighbours 5 O at 1.89–2.31 Å
Ga ×4 at 0.8151 0.7082 0.0081; neighbours 4 O at 1.80–1.92 Å
O ×4 at 0.2134 0.7594 0.7846; neighbours 1 Ga at 1.85 Å, 1 Mn at 2.20 Å, 1 Ca at 2.26 Å, 2 Sr at 2.59–2.61 Å
O ×4 at 0.5935 0.7174 0.7823; neighbours 1 Ga at 1.92 Å, 1 Mn at 2.08 Å, 1 Ca at 2.37 Å, 4 Sr at 2.82–3.25 Å
O ×4 at 0.7525 0.2611 0.4603; neighbours 2 Mn at 1.89–2.19 Å, 4 Sr at 2.54–3.14 Å
O ×2 at 0.0000 0.5456 0.5000; neighbours 1 Mn at 1.90 Å, 4 Sr at 2.54 Å
O ×2 at 0.0000 0.9738 0.5000; neighbours 2 Mn at 1.93–2.31 Å, 4 Sr at 2.41–2.85 Å
O ×2 at 0.0000 0.8225 0.0000; neighbours 2 Ga at 1.83 Å, 2 Sr at 2.51 Å
O ×4 at 0.6508 0.0091 0.9557; neighbours 1 Ga at 1.80 Å, 1 Ca at 2.22 Å, 3 Sr at 2.56–2.76 Å
Volume 262.5 Å³ per formula unit, formation energy -50.69 eV per formula unit

Pr7I3O18
Space group P1 (No. 1), 56 atoms in the conventional cell
Cell: a = 3.758 Å, b = 16.583 Å, c = 16.599 Å, α = 119.94 °, β = 90.20 °, γ = 90.54 °
Pr ×1 at 0.8222 0.5440 0.9066; neighbours 9 O at 2.32–3.00 Å
Pr ×1 at 0.2393 0.4479 0.0762; neighbours 9 O at 2.37–3.23 Å
Pr ×1 at 0.8086 0.3626 0.4552; neighbours 9 O at 2.34–2.96 Å
Pr ×1 at 0.2515 0.6285 0.5518; neighbours 9 O at 2.38–3.16 Å
Pr ×1 at 0.7596 0.0931 0.6372; neighbours 9 O at 2.34–2.98 Å
Pr ×1 at 0.3260 0.9227 0.3712; neighbours 9 O at 2.38–3.16 Å
Pr ×1 at 0.8017 0.9330 0.1696; neighbours 6 O at 2.24–2.67 Å
Pr ×1 at 0.2787 0.0690 0.8300; neighbours 6 O at 2.26–2.65 Å
Pr ×1 at 0.7570 0.2364 0.0665; neighbours 6 O at 2.25–2.73 Å
Pr ×1 at 0.3195 0.7616 0.9314; neighbours 6 O at 2.27–2.71 Å
Pr ×1 at 0.7914 0.8306 0.7637; neighbours 6 O at 2.24–2.67 Å
Pr ×1 at 0.2775 0.1699 0.2384; neighbours 6 O at 2.26–2.65 Å
Pr ×1 at 0.7856 0.6661 0.3337; neighbours 9 O at 2.44–2.62 Å
Pr ×1 at 0.2846 0.3339 0.6666; neighbours 9 O at 2.47–2.68 Å
I ×1 at 0.7264 0.5590 0.7011; neighbours 3 O at 1.91–2.21 Å
I ×1 at 0.3380 0.4362 0.2949; neighbours 2 O at 1.92–1.94 Å
I ×1 at 0.8690 0.1419 0.4404; neighbours 3 O at 1.91–2.23 Å
I ×1 at 0.2094 0.8592 0.5645; neighbours 2 O at 1.92–1.95 Å
I ×1 at 0.6954 0.2989 0.8573; neighbours 3 O at 1.91–2.23 Å
I ×1 at 0.3746 0.7051 0.1412; neighbours 2 O at 1.92–1.94 Å
O ×1 at 0.8549 0.9130 0.4619; neighbours 1 O at 1.48 Å, 3 Pr at 2.38–2.98 Å
O ×1 at 0.2282 0.0611 0.5234; neighbours 1 O at 1.47 Å, 3 Pr at 2.45–2.61 Å
O ×1 at 0.7203 0.5487 0.0878; neighbours 1 O at 1.48 Å, 3 Pr at 2.39–3.00 Å
O ×1 at 0.3277 0.4635 0.9395; neighbours 1 O at 1.47 Å, 3 Pr at 2.43–2.54 Å
O ×1 at 0.7184 0.5382 0.4516; neighbours 1 O at 1.48 Å, 3 Pr at 2.38–2.96 Å
O ×1 at 0.3476 0.4764 0.5379; neighbours 1 O at 1.47 Å, 3 Pr at 2.44–2.62 Å
O ×1 at 0.3372 0.6415 0.9641; neighbours 3 Pr at 2.31–2.38 Å
O ×1 at 0.7293 0.3433 0.0078; neighbours 1 I at 2.23 Å, 3 Pr at 2.41–2.43 Å
O ×1 at 0.3083 0.3235 0.3577; neighbours 3 Pr at 2.32–2.36 Å
O ×1 at 0.7509 0.6648 0.6570; neighbours 1 I at 2.21 Å, 3 Pr at 2.42–2.44 Å
O ×1 at 0.2544 0.0354 0.6770; neighbours 3 Pr at 2.31–2.36 Å
O ×1 at 0.8331 0.9910 0.3347; neighbours 1 I at 2.23 Å, 3 Pr at 2.41–2.44 Å
O ×1 at 0.8221 0.8261 0.0165; neighbours 3 Pr at 2.26 Å
O ×1 at 0.2542 0.1680 0.9873; neighbours 3 Pr at 2.25–2.29 Å
O ×1 at 0.7743 0.1907 0.1739; neighbours 3 Pr at 2.26–2.28 Å
O ×1 at 0.2954 0.8197 0.8322; neighbours 3 Pr at 2.24–2.29 Å
O ×1 at 0.7775 0.9838 0.8094; neighbours 3 Pr at 2.26–2.28 Å
O ×1 at 0.3019 0.0128 0.1809; neighbours 3 Pr at 2.24–2.29 Å
O ×1 at 0.8142 0.8307 0.3677; neighbours 1 O at 1.48 Å, 3 Pr at 2.38–2.50 Å
O ×1 at 0.2764 0.1591 0.5956; neighbours 1 O at 1.47 Å, 3 Pr at 2.40–2.53 Å
O ×1 at 0.7572 0.5354 0.1693; neighbours 1 O at 1.48 Å, 3 Pr at 2.37–2.50 Å
O ×1 at 0.3021 0.4362 0.8409; neighbours 1 O at 1.47 Å, 3 Pr at 2.40–2.52 Å
O ×1 at 0.7559 0.6329 0.4645; neighbours 1 O at 1.48 Å, 3 Pr at 2.38–2.49 Å
O ×1 at 0.2983 0.4034 0.5624; neighbours 1 O at 1.47 Å, 3 Pr at 2.40–2.51 Å
O ×1 at 0.8462 0.6471 0.8274; neighbours 1 I at 1.91 Å, 3 Pr at 2.53–2.71 Å
O ×1 at 0.2328 0.3592 0.1629; neighbours 1 I at 1.94 Å, 3 Pr at 2.52–2.73 Å
O ×1 at 0.7618 0.1804 0.3519; neighbours 1 I at 1.91 Å, 3 Pr at 2.56–2.65 Å
O ×1 at 0.3021 0.8044 0.6423; neighbours 1 I at 1.95 Å, 3 Pr at 2.53–2.67 Å
O ×1 at 0.8006 0.1724 0.8197; neighbours 1 I at 1.91 Å, 3 Pr at 2.56–2.65 Å
O ×1 at 0.2839 0.8373 0.1955; neighbours 1 I at 1.94 Å, 3 Pr at 2.53–2.67 Å
O ×1 at 0.7846 0.4542 0.7307; neighbours 1 I at 2.04 Å, 3 Pr at 2.53–2.57 Å
O ×1 at 0.2861 0.5538 0.3002; neighbours 1 I at 1.92 Å, 3 Pr at 2.49–3.23 Å
O ×1 at 0.8184 0.2760 0.5441; neighbours 1 I at 2.03 Å, 3 Pr at 2.47–2.68 Å
O ×1 at 0.2572 0.7455 0.4488; neighbours 1 I at 1.92 Å, 3 Pr at 2.44–3.16 Å
O ×1 at 0.7523 0.2682 0.7232; neighbours 1 I at 2.03 Å, 3 Pr at 2.49–2.66 Å
O ×1 at 0.3181 0.7027 0.2547; neighbours 1 I at 1.92 Å, 3 Pr at 2.44–3.16 Å
Volume 448.2 Å³ per formula unit, formation energy -65.34 eV per formula unit